## Polymorphs of Sr2MgGdRuO6 (calculated, machine-learned potential, ±7 kJ/mol)

A) P1, 151.9 Å³ per formula unit, relative energy 17.2 kJ/mol; a = 5.666 Å, b = 5.691 Å, c = 6.278 Å, α = 89.6 °, β = 63.4 °, γ = 60.7 °
   Sr: 6 to 8 O at 2.36–3.35 Å
   Gd: 6 O at 2.20–2.51 Å
   Mg: 5 O at 1.94–2.40 Å
   Ru: 6 O at 2.09–2.25 Å
   O: 1 Gd at 2.20–2.51 Å, 1 Ru at 2.09–2.25 Å, 0 to 1 Mg at 1.94–2.40 Å, 2 to 3 Sr at 2.36–3.35 Å
B) P1, 151.2 Å³ per formula unit, relative energy 5.4 kJ/mol; a = 5.510 Å, b = 5.656 Å, c = 5.701 Å, α = 111.4 °, β = 100.3 °, γ = 105.9 °
   Sr: 7 O at 2.32–3.18 Å
   Gd: 6 O at 2.23–2.49 Å
   Mg: 6 O at 1.97–2.27 Å
   Ru: 6 O at 2.03–2.22 Å
   O: 1 Mg at 1.97–2.27 Å, 1 Ru at 2.03–2.22 Å, 1 Gd at 2.23–2.49 Å, 2 to 3 Sr at 2.32–3.18 Å
C) P1, 154.5 Å³ per formula unit, relative energy 0.0 kJ/mol; a = 5.515 Å, b = 5.681 Å, c = 5.716 Å, α = 98.0 °, β = 99.4 °, γ = 115.8 °
   Sr: 7 to 8 O at 2.36–3.36 Å
   Gd: 6 O at 2.21–2.43 Å
   Mg: 5 O at 2.02–2.11 Å
   Ru: 6 O at 2.01–2.22 Å
   O: 0 to 1 Mg at 2.02–2.11 Å, 1 Ru at 2.01–2.22 Å, 1 Gd at 2.21–2.43 Å, 2 to 3 Sr at 2.36–3.36 Å

* * *

## Polymorphs of Sr2MgH8O6 (±3 kcal/mol)

1) Cm, 207.0 Å³ per formula unit, relative energy 0.0 kcal/mol
   Sr: 5 to 7 O at 2.48–2.74 Å
   Mg: 2 O at 1.99–2.15 Å
   H: 1 O at 0.96–1.00 Å
   O: 1 to 2 H at 0.96–1.00 Å, 0 to 4 Sr at 2.48–2.74 Å, 0 to 1 Mg at 1.99–2.15 Å
2) P1, 206.0 Å³ per formula unit, relative energy 1.6 kcal/mol
   Sr: 6 to 8 O at 2.50–3.37 Å
   Mg: 1 O at 1.95 Å
   H: 1 O at 0.96–0.99 Å
   O: 1 to 2 H at 0.96–0.99 Å, 2 to 4 Sr at 2.50–3.37 Å, 0 to 1 Mg at 1.95 Å

* * *

## Polymorphs of Sr2MgLa2MnO8 (±2 kcal/mol)

A) P4/mmm, 181.5 Å³ per formula unit, energy above the lowest 25.3 kcal/mol
   Sr: 9 O at 2.37–2.70 Å
   La: 9 O at 2.56–2.72 Å
   Mg: 6 O at 1.90–2.16 Å
   Mn: 6 O at 1.90–1.96 Å
   O: 0 to 2 Mn at 1.90–1.96 Å, 0 to 4 La at 2.56–2.72 Å, 0 to 4 Sr at 2.37–2.70 Å, 0 to 2 Mg at 1.90–2.16 Å

B) Pmm2, 183.1 Å³ per formula unit, energy above the lowest 0.0 kcal/mol
   Sr: 9 O at 2.38–2.74 Å
   La: 9 O at 2.33–2.74 Å
   Mg: 6 O at 1.97–2.23 Å
   Mn: 6 O at 1.85–2.11 Å
   O: 0 to 1 Mn at 1.85–2.11 Å, 0 to 1 Mg at 1.97–2.23 Å, 2 to 3 La at 2.33–2.74 Å, 2 to 3 Sr at 2.38–2.74 Å

C) C2/m, 183.2 Å³ per formula unit, energy above the lowest 7.6 kcal/mol
   Sr: 9 O at 2.50–2.78 Å
   La: 9 O at 2.34–2.79 Å
   Mg: 6 O at 1.91–2.28 Å
   Mn: 6 O at 1.82–1.99 Å
   O: 0 to 2 Mn at 1.82–1.99 Å, 0 to 5 Sr at 2.50–2.78 Å, 0 to 2 Mg at 1.91–2.28 Å, 0 to 5 La at 2.34–2.79 Å

* * *

## Polymorphs of Sr2MgLa2Ru3O12 (±7 meV/atom)

1) P1, 241.9 Å³ per formula unit, energy above the lowest 0 meV/atom
   Sr: 12 O at 2.45–3.35 Å
   La: 11 to 12 O at 2.41–3.38 Å
   Mg: 6 O at 2.03–2.05 Å
   Ru: 6 O at 1.93–2.03 Å
   O: 1 to 2 Ru at 1.93–2.03 Å, 0 to 1 Mg at 2.03–2.05 Å, 2 Sr at 2.45–3.35 Å, 1 to 2 La at 2.41–3.38 Å
2) P2_1/c, 241.0 Å³ per formula unit, energy above the lowest 15 meV/atom
   Sr: 12 O at 2.46–3.34 Å
   La: 11 O at 2.33–3.23 Å
   Mg: 6 O at 2.00–2.09 Å
   Ru: 6 O at 1.94–2.03 Å
   O: 0 to 2 Ru at 1.94–2.03 Å, 0 to 2 Mg at 2.00–2.09 Å, 0 to 4 La at 2.33–3.23 Å, 0 to 4 Sr at 2.46–3.34 Å

* * *

## Polymorphs of Sr2MgLa2RuO8 (±2 kcal/mol)

a) C2/m, 188.9 Å³ per formula unit, energy above the lowest 0.0 kcal/mol; a = 13.200 Å, b = 3.862 Å, c = 15.521 Å, β = 107.3 °
   Sr: 9 O at 2.40–2.83 Å
   La: 9 O at 2.33–2.83 Å
   Mg: 6 O at 1.93–2.29 Å
   Ru: 6 O at 1.92–2.06 Å
   O: 0 to 2 Ru at 1.92–2.06 Å, 0 to 5 Sr at 2.40–2.83 Å, 0 to 2 Mg at 1.93–2.29 Å, 0 to 5 La at 2.33–2.83 Å

b) P4/mmm, 186.6 Å³ per formula unit, energy above the lowest 11.3 kcal/mol; a = 3.845 Å, c = 12.624 Å
   Sr: 9 O at 2.33–2.73 Å
   La: 9 O at 2.50–2.75 Å
   Mg: 6 O at 1.92–2.15 Å
   Ru: 6 O at 1.92–2.08 Å
   O: 0 to 2 Ru at 1.92–2.08 Å, 0 to 4 La at 2.50–2.75 Å, 0 to 4 Sr at 2.33–2.73 Å, 0 to 2 Mg at 1.92–2.15 Å

* * *

## Polymorphs of Sr2MgMnO4 (±1.2 kcal/mol)

a) Pmm2, 109.8 Å³ per formula unit, energy above the lowest 0.0 kcal/mol
   Sr: 7 O at 2.43–2.81 Å
   Sr: 7 O at 2.45–2.67 Å
   Mg: 5 O at 2.02–2.07 Å
   Mn: 5 O at 2.05–2.15 Å
   O: 1 Mg at 2.02 Å, 5 Sr at 2.43–2.67 Å
   O: 1 Mn at 2.08 Å, 5 Sr at 2.45–2.67 Å
   O: 2 Mg at 2.04 Å, 2 Mn at 2.15 Å, 2 Sr at 2.64 Å
   O: 2 Mn at 2.05 Å, 2 Mg at 2.07 Å, 2 Sr at 2.81 Å
b) P-4m2, 115.8 Å³ per formula unit, energy above the lowest 27.6 kcal/mol
   Sr: 8 O at 2.44–3.06 Å
   Mg: 4 O at 2.05 Å
   Mn: 4 O at 2.07 Å
   O: 2 Mg at 2.05 Å, 4 Sr at 2.44–2.91 Å
   O: 2 Mn at 2.07 Å, 4 Sr at 2.44–3.06 Å
c) P4mm, 112.5 Å³ per formula unit, energy above the lowest 9.0 kcal/mol
   Sr: 9 O at 2.33–3.39 Å
   Sr: 9 O at 2.49–2.95 Å
   Mg: 5 O at 1.98 Å
   Mn: 5 O at 2.05–2.10 Å
   O: 1 Mg at 1.98 Å, 5 Sr at 2.33–2.73 Å
   O: 1 Mn at 2.05 Å, 5 Sr at 2.49–2.72 Å
   O: 2 Mg at 1.99 Å, 2 Mn at 2.10 Å, 4 Sr at 2.95–3.39 Å